## Relaxed crystal structure (calculated, ±0.03 eV per atom)

Li2NiSiO4
Space group Pnma (No. 62), 32 atoms in the conventional cell
Cell: a = 10.486 Å, b = 6.287 Å, c = 4.909 Å
Li ×8; neighbours 4 O at 1.92–2.00 Å
Si ×4; neighbours 4 O at 1.63 Å
Ni ×4; neighbours 4 O at 1.95–2.00 Å
O ×8; neighbours 1 Si at 1.63 Å, 2 Li at 1.93–2.00 Å, 1 Ni at 1.95 Å
O ×4; neighbours 1 Si at 1.64 Å, 2 Li at 1.92 Å, 1 Ni at 1.96 Å
O ×4; neighbours 1 Si at 1.63 Å, 2 Li at 1.93 Å, 1 Ni at 2.00 Å
Volume 80.9 Å³ per formula unit, formation energy -19.37 eV per formula unit